# Relaxed crystal structures (calculated, from a machine-learned potential, ±0.03 eV/atom)

Li4Fe2V3O12
Space group P2_1/c (No. 14), 84 atoms in the conventional cell
Cell: a = 8.722 Å, b = 9.056 Å, c = 14.913 Å, β = 124.40 °
Li ×4 at 0.1222 0.9078 0.1939; neighbours 4 O at 1.93–2.13 Å
Li ×4 at 0.7837 0.4771 0.8520; neighbours 4 O at 1.93–2.01 Å
Li ×4 at 0.3686 0.3318 0.4671; neighbours 4 O at 1.99–2.24 Å
Li ×4 at 0.4990 0.2253 0.6878; neighbours 4 O at 1.93–2.09 Å
V ×4 at 0.9446 0.7513 0.9897; neighbours 4 O at 1.67–1.75 Å
V ×4 at 0.2311 0.6244 0.3451; neighbours 4 O at 1.69–1.73 Å
V ×4 at 0.5311 0.8905 0.6420; neighbours 4 O at 1.70–1.73 Å
Fe ×4 at 0.3722 0.5350 0.6172; neighbours 6 O at 2.04–2.15 Å
Fe ×4 at 0.8601 0.4805 0.1089; neighbours 6 O at 1.96–2.10 Å
O ×4 at 0.8892 0.1195 0.9517; neighbours 1 V at 1.67 Å, 1 Fe at 2.05 Å, 1 Li at 2.13 Å
O ×4 at 0.0529 0.3533 0.1052; neighbours 1 V at 1.71 Å, 1 Li at 1.94 Å, 1 Fe at 2.06 Å
O ×4 at 0.3406 0.1262 0.4121; neighbours 1 V at 1.72 Å, 1 Li at 1.99 Å, 1 Fe at 2.07 Å
O ×4 at 0.6314 0.4170 0.7014; neighbours 1 V at 1.73 Å, 2 Li at 1.93–2.03 Å, 1 Fe at 2.15 Å
O ×4 at 0.9987 0.6451 0.1004; neighbours 1 V at 1.73 Å, 1 Li at 1.95 Å, 1 Fe at 1.97 Å
O ×4 at 0.2093 0.8139 0.3377; neighbours 1 V at 1.72 Å, 1 Fe at 1.96 Å, 1 Li at 2.01 Å
O ×4 at 0.3594 0.5776 0.4784; neighbours 1 V at 1.69 Å, 1 Fe at 2.05 Å, 2 Li at 2.19–2.24 Å
O ×4 at 0.6276 0.0191 0.7440; neighbours 1 V at 1.71 Å, 2 Li at 1.94–2.09 Å, 1 Fe at 2.07 Å
O ×4 at 0.5190 0.7231 0.6894; neighbours 1 V at 1.70 Å, 1 Li at 1.93 Å, 1 Fe at 2.04 Å
O ×4 at 0.7238 0.8243 0.9378; neighbours 1 V at 1.75 Å, 2 Li at 1.99 Å, 1 Fe at 2.06 Å
O ×4 at 0.0292 0.5242 0.2763; neighbours 1 V at 1.71 Å, 1 Li at 1.93 Å, 1 Fe at 2.10 Å
O ×4 at 0.3052 0.9507 0.5508; neighbours 1 V at 1.73 Å, 1 Fe at 1.99 Å, 1 Li at 2.01 Å
Volume 243.0 Å³ per formula unit, formation energy −2.252 eV/atom

Li2FeV3O8
Space group P4_3 (No. 78), 56 atoms in the conventional cell
Cell: a = 8.229 Å, c = 8.333 Å
Li ×4 at 0.7500 0.5043 0.0008; neighbours 4 O at 1.93–1.99 Å
Li ×4 at 0.9969 0.7493 0.2472; neighbours 4 O at 1.94–1.99 Å
V ×4 at 0.8809 0.1315 0.1203; neighbours 6 O at 1.83–1.99 Å, 1 V at 2.87 Å
V ×4 at 0.1314 0.3741 0.1289; neighbours 6 O at 1.94–2.05 Å, 1 V at 2.87 Å
V ×4 at 0.3777 0.6239 0.1259; neighbours 6 O at 1.87–2.00 Å
Fe ×4 at 0.6296 0.8763 0.1305; neighbours 6 O at 1.99–2.07 Å
O ×4 at 0.8723 0.8974 0.1087; neighbours 2 V at 1.93–1.99 Å, 1 Li at 1.97 Å, 1 Fe at 2.01 Å
O ×4 at 0.6403 0.1169 0.1111; neighbours 2 V at 1.94–1.99 Å, 1 Li at 1.95 Å, 1 Fe at 1.99 Å
O ×4 at 0.3754 0.3944 0.1151; neighbours 3 V at 1.89–2.02 Å, 1 Li at 1.95 Å
O ×4 at 0.8835 0.3533 0.1323; neighbours 2 V at 1.83–2.05 Å, 1 Li at 1.99 Å, 1 Fe at 2.07 Å
O ×4 at 0.1385 0.6108 0.1180; neighbours 2 V at 1.95–1.97 Å, 1 Li at 1.95 Å, 1 Fe at 1.99 Å
O ×4 at 0.1189 0.1343 0.1352; neighbours 1 Li at 1.94 Å, 3 V at 1.96 Å
O ×4 at 0.3818 0.8511 0.1376; neighbours 2 V at 1.87–2.02 Å, 1 Li at 1.99 Å, 1 Fe at 2.05 Å
O ×4 at 0.6165 0.6333 0.1428; neighbours 1 Li at 1.93 Å, 2 V at 1.95–1.97 Å, 1 Fe at 2.00 Å
Volume 141.1 Å³ per formula unit, formation energy −2.351 eV/atom

Li2FeV3O8
Space group P-1 (No. 2), 14 atoms in the conventional cell
Cell: a = 5.790 Å, b = 5.812 Å, c = 5.845 Å, α = 119.14 °, β = 90.39 °, γ = 119.81 °
Li ×2 at 0.1208 0.2489 0.3733; neighbours 4 O at 1.93–1.98 Å
V ×1 at 0.5000 0.5000 0.0000; neighbours 6 O at 1.95–2.02 Å
V ×1 at 0.0000 0.5000 0.0000; neighbours 6 O at 1.87–2.00 Å
V ×1 at 0.5000 0.0000 0.0000; neighbours 6 O at 1.89–1.98 Å
Fe ×1 at 0.5000 0.0000 0.5000; neighbours 6 O at 2.00–2.03 Å
O ×2 at 0.2636 0.5254 0.7840; neighbours 3 V at 1.96–1.98 Å, 1 Li at 1.98 Å
O ×2 at 0.2422 0.5164 0.2298; neighbours 2 V at 1.87–2.02 Å, 1 Li at 1.95 Å, 1 Fe at 2.02 Å
O ×2 at 0.7139 0.9678 0.2322; neighbours 1 Li at 1.93 Å, 2 V at 1.95–1.97 Å, 1 Fe at 2.00 Å
O ×2 at 0.2638 0.9787 0.2225; neighbours 2 V at 1.89–2.00 Å, 1 Li at 1.97 Å, 1 Fe at 2.03 Å
Volume 140.8 Å³ per formula unit, formation energy −2.350 eV/atom

Li9Fe7V12O48
Space group P1 (No. 1), 76 atoms in the conventional cell
Cell: a = 4.962 Å, b = 10.049 Å, c = 16.951 Å, α = 90.51 °, β = 90.50 °, γ = 90.28 °
Li: neighbours 5 to 6 O at 1.94–2.44 Å
V: neighbours 4 to 5 O at 1.61–2.71 Å
Fe: neighbours 6 O at 1.79–2.17 Å
O: neighbours 1 to 2 V at 1.61–2.71 Å, 0 to 2 Fe at 1.79–2.17 Å, 0 to 2 Li at 1.94–2.44 Å
Volume 845.2 Å³ per formula unit, formation energy −2.085 eV/atom

Li2FeV3O8
Space group P2_1 (No. 4), 28 atoms in the conventional cell
Cell: a = 5.761 Å, b = 9.510 Å, c = 5.772 Å, β = 119.65 °
Li ×2 at 0.3475 0.8978 0.6644; neighbours 4 O at 1.90–1.96 Å
Li ×2 at 0.0001 0.9933 0.0162; neighbours 4 O at 1.76–1.96 Å
V ×2 at 0.6527 0.2097 0.8229; neighbours 6 O at 1.95–2.05 Å, 2 V at 2.77–2.85 Å
V ×2 at 0.1433 0.2226 0.3537; neighbours 6 O at 1.75–2.12 Å, 2 V at 2.80–2.85 Å
V ×2 at 0.1910 0.2112 0.8608; neighbours 6 O at 1.80–2.11 Å, 2 V at 2.77–2.80 Å
Fe ×2 at 0.3366 0.4982 0.6555; neighbours 6 O at 1.97–2.22 Å
O ×2 at 0.6765 0.6021 0.8231; neighbours 2 V at 1.90–2.12 Å, 1 Li at 1.92 Å, 1 Fe at 1.97 Å
O ×2 at 0.4741 0.3389 0.5219; neighbours 1 Li at 1.90 Å, 2 V at 1.95–1.99 Å, 1 Fe at 2.03 Å
O ×2 at 0.3167 0.0992 0.6634; neighbours 1 Li at 1.92 Å, 3 V at 1.94–1.98 Å
O ×2 at 0.0012 0.3089 0.0103; neighbours 1 Li at 1.76 Å, 3 V at 1.91–1.99 Å
O ×2 at 0.1538 0.6018 0.3169; neighbours 2 V at 1.96–2.02 Å, 1 Li at 1.96 Å, 1 Fe at 1.97 Å
O ×2 at 0.4609 0.3347 0.9644; neighbours 2 V at 1.80–2.05 Å, 1 Li at 1.96 Å, 1 Fe at 2.20 Å
O ×2 at 0.0219 0.3344 0.5114; neighbours 2 V at 1.75–2.11 Å, 1 Li at 1.95 Å, 1 Fe at 2.22 Å
O ×2 at 0.8275 0.1018 0.1652; neighbours 1 Li at 1.91 Å, 2 V at 1.96–2.00 Å, 1 Fe at 1.98 Å
Volume 137.4 Å³ per formula unit, formation energy −2.351 eV/atom

Li2Fe3VO8
Space group P6_3mc (No. 186), 28 atoms in the conventional cell
Cell: a = 5.859 Å, c = 9.379 Å
Li ×2 at 0.3333 0.6667 0.4017; neighbours 4 O at 1.89–1.95 Å
Li ×2 at 0.0000 0.0000 0.4880; neighbours 4 O at 1.80–2.01 Å
V ×2 at 0.3333 0.6667 0.0024; neighbours 6 O at 1.77–2.09 Å
Fe ×6 at 0.1753 0.8247 0.7212; neighbours 6 O at 1.91–2.19 Å
O ×6 at 0.1766 0.8234 0.0860; neighbours 1 V at 1.77 Å, 1 Li at 2.01 Å, 2 Fe at 2.19 Å
O ×6 at 0.0383 0.5191 0.8470; neighbours 2 Fe at 1.95 Å, 1 Li at 1.95 Å, 1 V at 2.09 Å
O ×2 at 0.3333 0.6667 0.6036; neighbours 1 Li at 1.89 Å, 3 Fe at 1.95 Å
O ×2 at 0.0000 0.0000 0.7961; neighbours 1 Li at 1.80 Å, 3 Fe at 1.91 Å
Volume 139.4 Å³ per formula unit, formation energy −1.977 eV/atom